# Relaxed crystal structures (calculated, ±5 kJ/mol per atom)

### Mn3P4O14
Space group P-1 (No. 2), 42 atoms in the conventional cell
Cell: a = 7.234 Å, b = 8.202 Å, c = 9.856 Å, α = 107.60 °, β = 95.23 °, γ = 107.62 °
Mn ×2 at 0.6753 0.4525 0.7062; neighbours 5 O at 1.88–2.24 Å
Mn ×2 at 0.8489 0.8172 0.2468; neighbours 5 O at 2.03–2.19 Å
Mn ×2 at 0.7388 0.1515 0.1970; neighbours 5 O at 1.85–2.03 Å
P ×2 at 0.2620 0.6063 0.9881; neighbours 4 O at 1.49–1.60 Å
P ×2 at 0.7644 0.5554 0.4227; neighbours 4 O at 1.50–1.58 Å
P ×2 at 0.3542 0.1989 0.0706; neighbours 4 O at 1.49–1.59 Å
P ×2 at 0.8210 0.1613 0.5217; neighbours 4 O at 1.49–1.60 Å
O ×2 at 0.2300 0.0747 0.9154; neighbours 1 P at 1.56 Å, 2 Mn at 1.94–2.16 Å
O ×2 at 0.7766 0.0590 0.3553; neighbours 1 P at 1.55 Å, 2 Mn at 1.96–2.19 Å
O ×2 at 0.4426 0.0906 0.1356; neighbours 1 P at 1.49 Å, 1 Mn at 2.03 Å
O ×2 at 0.8847 0.0583 0.6066; neighbours 1 P at 1.49 Å, 1 Mn at 2.06 Å
O ×2 at 0.2966 0.6528 0.1519; neighbours 1 P at 1.52 Å, 1 Mn at 1.88 Å
O ×2 at 0.7139 0.5724 0.5699; neighbours 1 P at 1.50 Å, 1 Mn at 1.88 Å
O ×2 at 0.4800 0.6401 0.9533; neighbours 2 P at 1.59–1.60 Å
O ×2 at 0.9962 0.6539 0.4464; neighbours 2 P at 1.58–1.60 Å
O ×2 at 0.7629 0.6988 0.8427; neighbours 1 P at 1.51 Å, 1 Mn at 1.93 Å
O ×2 at 0.3453 0.7713 0.4356; neighbours 1 P at 1.51 Å, 1 Mn at 1.90 Å
O ×2 at 0.2630 0.6366 0.6684; neighbours 1 P at 1.50 Å, 1 Mn at 1.85 Å
O ×2 at 0.8578 0.5879 0.0982; neighbours 1 P at 1.49 Å, 1 Mn at 2.03 Å
O ×2 at 0.8118 0.2581 0.0566; neighbours 1 P at 1.53 Å, 1 Mn at 1.88 Å
O ×2 at 0.3434 0.3558 0.6561; neighbours 1 P at 1.52 Å, 2 Mn at 2.18–2.24 Å
Volume 260.2 Å³ per formula unit, formation energy -4762 kJ/mol

---

### Y3BiRu4O14
Space group R-3m (No. 166), 66 atoms in the conventional cell
Cell: a = 7.187 Å, c = 17.488 Å
Y ×9 at 0.3333 0.1667 0.1667; neighbours 8 O at 2.18–2.45 Å
Bi ×3 at 0.0000 0.0000 0.0000; neighbours 8 O at 2.26–2.48 Å
Ru ×3 at 0.6667 0.3333 0.8333; neighbours 6 O at 1.99 Å
Ru ×9 at 0.0000 0.5000 0.0000; neighbours 6 O at 1.98 Å
O ×18 at 0.8070 0.6139 0.7785; neighbours 2 Ru at 1.98 Å, 2 Y at 2.45 Å
O ×18 at 0.5286 0.0573 0.6384; neighbours 2 Ru at 1.98 Å, 1 Y at 2.45 Å, 1 Bi at 2.48 Å
O ×6 at 0.6667 0.3333 0.2044; neighbours 3 Y at 2.18 Å, 1 Bi at 2.26 Å
Volume 260.7 Å³ per formula unit, formation energy -4430 kJ/mol
Same arrangement of atoms: Dy3BiRu4O14, Sm3BiRu4O14, Nd3BiRu4O14, Lu3BiRu4O14

---

### CsFe5Mo7O28
Space group P2_1 (No. 4), 82 atoms in the conventional cell
Cell: a = 6.892 Å, b = 21.345 Å, c = 8.630 Å, β = 101.92 °
Cs ×2 at 0.0015 0.2500 0.4734; neighbours 10 O at 2.93–3.74 Å
Fe ×2 at 0.1502 0.0987 0.1596; neighbours 6 O at 1.96–2.07 Å
Fe ×2 at 0.8502 0.9014 0.8407; neighbours 6 O at 1.97–2.07 Å
Fe ×2 at 0.5458 0.2496 0.8127; neighbours 6 O at 1.97–2.03 Å
Fe ×2 at 0.4781 0.5020 0.3140; neighbours 6 O at 2.00–2.14 Å
Fe ×2 at 0.5227 0.4981 0.6861; neighbours 6 O at 1.99–2.12 Å
Mo ×2 at 0.4888 0.1424 0.4701; neighbours 4 O at 1.71–1.81 Å
Mo ×2 at 0.5114 0.8575 0.5291; neighbours 4 O at 1.71–1.81 Å
Mo ×2 at 0.6184 0.1072 0.0488; neighbours 4 O at 1.73–1.83 Å
Mo ×2 at 0.3822 0.8930 0.9536; neighbours 4 O at 1.74–1.82 Å
Mo ×2 at 0.0845 0.2499 0.9362; neighbours 4 O at 1.76 Å
Mo ×2 at 0.9737 0.5432 0.2546; neighbours 4 O at 1.71–1.85 Å
Mo ×2 at 0.0271 0.4570 0.7452; neighbours 4 O at 1.71–1.85 Å
O ×2 at 0.2391 0.1459 0.3602; neighbours 1 Mo at 1.79 Å, 1 Fe at 1.99 Å, 1 Cs at 3.04 Å
O ×2 at 0.7607 0.8544 0.6402; neighbours 1 Mo at 1.79 Å, 1 Fe at 1.98 Å, 1 Cs at 3.05 Å
O ×2 at 0.5005 0.1836 0.6496; neighbours 1 Mo at 1.77 Å, 1 Fe at 1.97 Å, 1 Cs at 3.74 Å
O ×2 at 0.5008 0.8153 0.3513; neighbours 1 Mo at 1.77 Å, 1 Fe at 1.97 Å, 1 Cs at 3.72 Å
O ×2 at 0.5452 0.0601 0.5031; neighbours 1 Mo at 1.81 Å, 2 Fe at 2.04–2.08 Å
O ×2 at 0.4546 0.9397 0.4922; neighbours 1 Mo at 1.81 Å, 2 Fe at 2.01–2.11 Å
O ×2 at 0.6411 0.1767 0.3611; neighbours 1 Mo at 1.71 Å, 1 Cs at 2.93 Å
O ×2 at 0.3577 0.8241 0.6379; neighbours 1 Mo at 1.71 Å, 1 Cs at 2.93 Å
O ×2 at 0.8640 0.0971 0.1543; neighbours 1 Mo at 1.76 Å, 1 Fe at 1.96 Å
O ×2 at 0.1370 0.9032 0.8471; neighbours 1 Mo at 1.76 Å, 1 Fe at 1.97 Å
O ×2 at 0.5749 0.1850 0.9869; neighbours 1 Mo at 1.75 Å, 1 Fe at 2.02 Å
O ×2 at 0.4246 0.8152 0.0149; neighbours 1 Mo at 1.75 Å, 1 Fe at 2.02 Å
O ×2 at 0.5862 0.0614 0.8794; neighbours 1 Mo at 1.73 Å, 1 Fe at 2.07 Å
O ×2 at 0.4143 0.9390 0.1238; neighbours 1 Mo at 1.74 Å, 1 Fe at 2.04 Å
O ×2 at 0.4470 0.0789 0.1688; neighbours 1 Mo at 1.83 Å, 2 Fe at 2.07–2.12 Å
O ×2 at 0.5536 0.9204 0.8343; neighbours 1 Mo at 1.82 Å, 2 Fe at 2.07–2.14 Å
O ×2 at 0.8389 0.2498 0.8238; neighbours 1 Mo at 1.77 Å, 1 Fe at 2.00 Å, 1 Cs at 3.43 Å
O ×2 at 0.2502 0.2498 0.8056; neighbours 1 Mo at 1.76 Å, 1 Fe at 2.03 Å, 1 Cs at 3.02 Å
O ×2 at 0.1265 0.3176 0.0547; neighbours 1 Mo at 1.76 Å, 1 Fe at 1.99 Å
O ×2 at 0.8730 0.6825 0.9445; neighbours 1 Mo at 1.76 Å, 1 Fe at 1.99 Å
O ×2 at 0.1743 0.4842 0.2773; neighbours 1 Mo at 1.85 Å, 2 Fe at 2.03–2.09 Å
O ×2 at 0.8254 0.5157 0.7218; neighbours 1 Mo at 1.85 Å, 2 Fe at 2.03–2.08 Å
O ×2 at 0.7684 0.5177 0.3311; neighbours 1 Mo at 1.77 Å, 1 Fe at 2.00 Å
O ×2 at 0.2338 0.4827 0.6704; neighbours 1 Mo at 1.77 Å, 1 Fe at 1.99 Å
O ×2 at 0.0621 0.6116 0.3447; neighbours 1 Mo at 1.71 Å, 1 Cs at 3.41 Å
O ×2 at 0.9406 0.3884 0.6549; neighbours 1 Mo at 1.71 Å, 1 Cs at 3.41 Å
O ×2 at 0.8908 0.5584 0.0504; neighbours 1 Mo at 1.77 Å, 1 Fe at 1.97 Å
O ×2 at 0.1081 0.4419 0.9493; neighbours 1 Mo at 1.76 Å, 1 Fe at 1.97 Å
Volume 621.1 Å³ per formula unit, formation energy -7548 kJ/mol

---

### K2Ga2Sb3
Space group P2_1/c (No. 14), 56 atoms in the conventional cell
Cell: a = 14.701 Å, b = 7.177 Å, c = 16.444 Å, β = 90.55 °
K ×4 at 0.6421 0.4753 0.4913; neighbours 6 Sb at 3.42–3.64 Å, 1 Ga at 3.58 Å, 7 K at 4.07–4.95 Å
K ×4 at 0.1520 0.0386 0.5206; neighbours 6 Sb at 3.41–3.80 Å, 1 Ga at 3.65 Å, 7 K at 4.05–4.78 Å
K ×4 at 0.4257 0.0264 0.6109; neighbours 2 Ga at 3.38–3.48 Å, 7 Sb at 3.51–4.05 Å, 5 K at 4.07–4.95 Å
K ×4 at 0.9427 0.4542 0.3955; neighbours 7 Sb at 3.35–4.00 Å, 2 Ga at 3.42–3.44 Å, 5 K at 3.87–4.74 Å
Ga ×4 at 0.1846 0.7839 0.3311; neighbours 4 Sb at 2.64–2.78 Å, 1 K at 3.65 Å
Ga ×4 at 0.5916 0.2907 0.2300; neighbours 4 Sb at 2.68–2.70 Å, 2 K at 3.38–3.48 Å
Ga ×4 at 0.3186 0.2709 0.3242; neighbours 4 Sb at 2.64–2.72 Å, 1 K at 3.58 Å
Ga ×4 at 0.0925 0.2678 0.2603; neighbours 4 Sb at 2.69–2.75 Å, 2 K at 3.42–3.44 Å
Sb ×4 at 0.4740 0.4676 0.3274; neighbours 3 Ga at 2.68 Å, 5 K at 3.47–4.05 Å
Sb ×4 at 0.3364 0.9509 0.4024; neighbours 3 Ga at 2.64–2.78 Å, 4 K at 3.41–3.70 Å
Sb ×4 at 0.1706 0.4420 0.3889; neighbours 3 Ga at 2.64–2.72 Å, 4 K at 3.35–4.00 Å
Sb ×4 at 0.2484 0.3192 0.6775; neighbours 2 Ga at 2.69–2.75 Å, 1 Sb at 2.86 Å, 4 K at 3.45–3.56 Å
Sb ×4 at 0.0242 0.9657 0.3352; neighbours 3 Ga at 2.69–2.72 Å, 5 K at 3.53–3.99 Å
Sb ×4 at 0.2527 0.7181 0.6815; neighbours 2 Ga at 2.66–2.70 Å, 1 Sb at 2.86 Å, 4 K at 3.36–3.80 Å
Volume 216.9 Å³ per formula unit, formation energy -292 kJ/mol

---

### CuTmB5O10
Space group Ibam (No. 72), 68 atoms in the conventional cell
Cell: a = 6.164 Å, b = 8.441 Å, c = 12.617 Å
Tm ×4 at 0.0000 0.5000 0.7500; neighbours 8 O at 2.23–2.43 Å
Cu ×4 at 0.0000 0.5000 0.5000; neighbours 6 O at 1.96–2.39 Å
B ×16 at 0.8828 0.1909 0.9012; neighbours 3 O at 1.34–1.39 Å
B ×4 at 0.5000 0.5000 0.7500; neighbours 4 O at 1.47 Å
O ×16 at 0.9385 0.3433 0.1109; neighbours 1 B at 1.34 Å, 1 Cu at 1.96 Å, 1 Tm at 2.23 Å
O ×16 at 0.3486 0.5941 0.3139; neighbours 2 B at 1.39–1.47 Å, 1 Tm at 2.43 Å
O ×8 at 0.3495 0.3772 0.0000; neighbours 2 B at 1.39 Å, 1 Cu at 2.39 Å
Volume 164.1 Å³ per formula unit, formation energy -4470 kJ/mol

---

### Sr2DyMoO6
Space group P2_1/c (No. 14), 20 atoms in the conventional cell
Cell: a = 5.744 Å, b = 5.817 Å, c = 9.997 Å, β = 124.46 °
Sr ×4 at 0.2431 0.4610 0.7477; neighbours 10 O at 2.50–3.30 Å
Dy ×2 at 0.5000 0.5000 0.5000; neighbours 6 O at 2.21–2.28 Å
Mo ×2 at 0.0000 0.0000 0.5000; neighbours 6 O at 1.91–2.01 Å
O ×4 at 0.7643 0.1852 0.5353; neighbours 1 Mo at 1.91 Å, 1 Dy at 2.28 Å, 3 Sr at 2.55–2.87 Å
O ×4 at 0.1505 0.2174 0.9589; neighbours 1 Mo at 2.01 Å, 1 Dy at 2.21 Å, 3 Sr at 2.51–2.83 Å
O ×4 at 0.3112 0.0212 0.7365; neighbours 1 Mo at 2.00 Å, 1 Dy at 2.21 Å, 4 Sr at 2.50–3.30 Å
Volume 137.7 Å³ per formula unit, formation energy -2953 kJ/mol

---

### LiCoPO4
Space group Pc (No. 7), 28 atoms in the conventional cell
Cell: a = 7.948 Å, b = 5.223 Å, c = 8.218 Å, β = 105.73 °
Li ×2 at 0.8659 0.6611 0.2045; neighbours 4 O at 1.89–2.03 Å
Li ×2 at 0.3701 0.1680 0.3916; neighbours 4 O at 1.86–1.96 Å
Co ×2 at 0.9708 0.8440 0.5763; neighbours 4 O at 1.94–2.05 Å
Co ×2 at 0.4916 0.6702 0.2731; neighbours 4 O at 1.96–1.98 Å
P ×2 at 0.2508 0.3334 0.0118; neighbours 4 O at 1.53 Å
P ×2 at 0.7377 0.1741 0.3269; neighbours 4 O at 1.53–1.55 Å
O ×2 at 0.8788 0.8206 0.9979; neighbours 1 P at 1.54 Å, 1 Li at 1.92 Å, 1 Co at 1.94 Å
O ×2 at 0.3199 0.6074 0.0534; neighbours 1 P at 1.54 Å, 1 Li at 1.90 Å, 1 Co at 1.97 Å
O ×2 at 0.8078 0.3030 0.1900; neighbours 1 P at 1.54 Å, 1 Li at 1.92 Å, 1 Co at 1.95 Å
O ×2 at 0.6956 0.8900 0.2804; neighbours 1 P at 1.55 Å, 1 Co at 1.97 Å, 1 Li at 2.03 Å
O ×2 at 0.2266 0.2015 0.1722; neighbours 1 P at 1.55 Å, 1 Li at 1.86 Å, 1 Co at 1.99 Å
O ×2 at 0.5774 0.3201 0.3447; neighbours 1 P at 1.53 Å, 1 Li at 1.96 Å, 1 Co at 1.98 Å
O ×2 at 0.3809 0.8136 0.4387; neighbours 1 P at 1.53 Å, 1 Li at 1.89 Å, 1 Co at 1.96 Å
O ×2 at 0.0647 0.6767 0.3923; neighbours 1 P at 1.54 Å, 1 Li at 1.89 Å, 1 Co at 2.05 Å
Volume 82.1 Å³ per formula unit, formation energy -1527 kJ/mol

---

### HgBi3
Space group I4/mmm (No. 139), 8 atoms in the conventional cell
Cell: a = 5.306 Å, c = 8.244 Å
Hg ×2 at 0.5000 0.5000 0.5000; neighbours 8 Bi at 3.36 Å
Bi ×4 at 0.0000 0.5000 0.2500; neighbours 4 Bi at 3.36 Å, 4 Hg at 3.36 Å
Bi ×2 at 0.5000 0.5000 0.0000; neighbours 8 Bi at 3.36 Å
Volume 116.0 Å³ per formula unit, formation energy 38 kJ/mol